## Mixtures of solids and their lowest-energy products at 0 K (computed)

NiF2 + PbF4 → NiPbF6   -0.30 ± 0.06 eV
ThF4 + ErF3: no products of lower energy found
IrCl3 + YbCl3: no products of lower energy found
PbSe + 3 P2Se5 → 8 Se + 5 PSe + PbPSe3   -0.78 ± 0.9 eV